# Relaxed crystal structures (calculated, ±0.7 kcal/mol per atom)

LiSrAl2B2O7
Space group C2 (No. 5), 26 atoms in the conventional cell
Cell: a = 8.425 Å, b = 4.927 Å, c = 8.405 Å, β = 105.49 °
Sr ×2 at 0.0000 0.0004 0.0000; neighbours 10 O at 2.56–3.26 Å
Li ×2 at 0.0000 0.9132 0.5000; neighbours 3 O at 1.89–2.33 Å
Al ×4 at 0.9260 0.4927 0.2904; neighbours 4 O at 1.71–1.79 Å
B ×4 at 0.7645 0.5077 0.7937; neighbours 3 O at 1.37–1.38 Å
O ×4 at 0.7631 0.2796 0.1816; neighbours 1 B at 1.38 Å, 1 Al at 1.78 Å, 2 Sr at 2.57–3.14 Å
O ×4 at 0.0782 0.4167 0.1860; neighbours 1 B at 1.37 Å, 1 Al at 1.78 Å, 2 Sr at 2.56–3.26 Å
O ×4 at 0.8658 0.8315 0.2234; neighbours 1 B at 1.38 Å, 1 Al at 1.79 Å, 1 Li at 2.33 Å, 1 Sr at 2.58 Å
O ×2 at 0.0000 0.5302 0.5000; neighbours 2 Al at 1.71 Å, 1 Li at 1.89 Å
Volume 168.1 Å³ per formula unit, formation energy -861 kcal/mol

---

LiSrAl2B2O7
Space group R3 (No. 146), 39 atoms in the conventional cell
Cell: a = 4.935 Å, c = 24.042 Å
Sr ×3 at 0.3333 0.6667 0.6608; neighbours 12 O at 2.47–3.29 Å
Li ×3 at 0.0000 0.0000 0.3346; neighbours 6 O at 1.99–2.18 Å
Al ×3 at 0.0000 0.0000 0.5748; neighbours 4 O at 1.68–1.77 Å
Al ×3 at 0.0000 0.0000 0.4364; neighbours 4 O at 1.64–1.80 Å
B ×3 at 0.3333 0.6667 0.4007; neighbours 3 O at 1.38 Å
B ×3 at 0.6667 0.3333 0.5829; neighbours 3 O at 1.48 Å
O ×9 at 0.8928 0.6392 0.6074; neighbours 1 B at 1.48 Å, 1 Al at 1.77 Å, 1 Li at 1.99 Å, 2 Sr at 2.47–3.11 Å
O ×3 at 0.0000 0.0000 0.5048; neighbours 2 Al at 1.64–1.68 Å
O ×9 at 0.1067 0.7531 0.3982; neighbours 1 B at 1.38 Å, 1 Al at 1.80 Å, 1 Li at 2.18 Å, 2 Sr at 2.72–3.29 Å
Volume 169.1 Å³ per formula unit, formation energy -827 kcal/mol